# Crystal structures (calculated, ±0.05 eV/atom)

Pm3Zr
Space group I4/mmm (No. 139), 8 atoms in the conventional cell
Cell: a = 4.908 Å, c = 9.747 Å
Pm ×4 at 0.0000 0.5000 0.2500; neighbours 14 Pm at 3.46–4.91 Å, 4 Zr at 3.46 Å
Pm ×2 at 0.5000 0.5000 0.0000; neighbours 12 Pm at 3.46–4.91 Å, 4 Zr at 3.47 Å
Zr ×2 at 0.5000 0.5000 0.5000; neighbours 12 Pm at 3.46 Å
Volume 117.4 Å³ per formula unit, formation energy 0.128 eV/atom
Same arrangement of atoms: U3Hg

---

NaYTiNbO6F
Space group P4_122 (No. 91), 44 atoms in the conventional cell
Cell: a = 7.198 Å, c = 10.187 Å
Na ×4 at 0.5000 0.7308 0.5000; neighbours 2 F at 2.21 Å, 6 O at 2.51–2.67 Å
Y ×4 at 0.0000 0.7297 0.5000; neighbours 2 F at 2.21 Å, 6 O at 2.38–2.58 Å
Ti ×4 at 0.7635 0.0000 0.7500; neighbours 6 O at 1.93–1.97 Å
Nb ×4 at 0.2400 0.5000 0.2500; neighbours 6 O at 1.96 Å
O ×8 at 0.5517 0.9528 0.8675; neighbours 1 Ti at 1.97 Å, 1 Nb at 1.97 Å, 1 Y at 2.38 Å, 1 Na at 2.67 Å
O ×8 at 0.7506 0.7757 0.0753; neighbours 1 Ti at 1.95 Å, 1 Nb at 1.96 Å, 1 Y at 2.41 Å, 1 Na at 2.67 Å
O ×4 at 0.9612 0.9612 0.8750; neighbours 2 Ti at 1.93 Å, 2 Y at 2.58 Å
O ×4 at 0.4365 0.4365 0.3750; neighbours 2 Nb at 1.96 Å, 2 Na at 2.51 Å
F ×4 at 0.2496 0.7504 0.6250; neighbours 2 Y at 2.21 Å, 2 Na at 2.21 Å
Volume 131.9 Å³ per formula unit, formation energy -3.284 eV/atom
Same arrangement of atoms: NaPrTiNbO6F

---

Zr
Space group Im-3m (No. 229), 2 atoms in the conventional cell
Cell: a = 3.564 Å
Zr ×2 at 0.0000 0.0000 0.0000; neighbours 14 Zr at 3.09–3.56 Å
Volume 22.6 Å³ per formula unit, formation energy 0.112 eV/atom
Same arrangement of atoms: Ba, Ta, Tm, Tb

---

Ta2O5
Space group P1 (No. 1), 21 atoms in the conventional cell
Cell: a = 3.747 Å, b = 3.940 Å, c = 17.881 Å, α = 95.57 °, β = 90.55 °, γ = 90.02 °
Ta ×1 at 0.0052 0.9946 0.1062; neighbours 6 O at 1.81–2.18 Å
Ta ×1 at 0.9970 0.0029 0.8940; neighbours 6 O at 1.81–2.18 Å
Ta ×1 at 0.4816 0.7252 0.4165; neighbours 7 O at 1.87–2.70 Å
Ta ×1 at 0.5121 0.2986 0.5835; neighbours 7 O at 1.87–2.70 Å
Ta ×1 at 0.4893 0.8218 0.7402; neighbours 6 O at 1.84–2.21 Å
Ta ×1 at 0.5132 0.1785 0.2598; neighbours 6 O at 1.84–2.20 Å
O ×1 at 0.9972 0.4616 0.8923; neighbours 2 Ta at 1.81–2.13 Å
O ×1 at 0.0049 0.5360 0.1077; neighbours 2 Ta at 1.81–2.13 Å
O ×1 at 0.9951 0.2935 0.6170; neighbours 2 Ta at 1.90–2.03 Å
O ×1 at 0.0037 0.6804 0.3829; neighbours 2 Ta at 1.89–2.06 Å
O ×1 at 0.4956 0.9353 0.8634; neighbours 3 Ta at 1.96–2.21 Å
O ×1 at 0.5066 0.0624 0.1367; neighbours 3 Ta at 1.96–2.20 Å
O ×1 at 0.4880 0.8091 0.6346; neighbours 3 Ta at 1.88–2.22 Å
O ×1 at 0.5126 0.1845 0.3652; neighbours 3 Ta at 1.88–2.24 Å
O ×1 at 0.9915 0.8833 0.7724; neighbours 3 Ta at 1.97–2.18 Å
O ×1 at 0.0107 0.1150 0.2276; neighbours 3 Ta at 1.97–2.18 Å
O ×1 at 0.4925 0.3522 0.7351; neighbours 3 Ta at 1.84–2.70 Å
O ×1 at 0.5087 0.6469 0.2648; neighbours 3 Ta at 1.84–2.70 Å
O ×1 at 0.0012 0.9989 0.0001; neighbours 2 Ta at 1.90 Å
O ×1 at 0.6757 0.5098 0.5009; neighbours 2 Ta at 1.87–1.94 Å
O ×1 at 0.3177 0.0092 0.4990; neighbours 2 Ta at 1.87–1.94 Å
Volume 87.6 Å³ per formula unit, formation energy -2.975 eV/atom

---

LiCuP4O12
Space group Cc (No. 9), 72 atoms in the conventional cell
Cell: a = 9.228 Å, b = 12.585 Å, c = 7.562 Å, β = 95.99 °
Li ×4 at 0.8379 0.6633 0.8280; neighbours 4 O at 1.88–2.37 Å
Cu ×4 at 0.9993 0.1380 0.7373; neighbours 6 O at 1.82–2.47 Å
P ×4 at 0.0889 0.3567 0.6415; neighbours 4 O at 1.45–1.59 Å
P ×4 at 0.8951 0.3443 0.9027; neighbours 4 O at 1.45–1.59 Å
P ×4 at 0.3731 0.5827 0.3047; neighbours 4 O at 1.47–1.59 Å
P ×4 at 0.6454 0.4254 0.6520; neighbours 4 O at 1.46–1.58 Å
O ×4 at 0.0272 0.3986 0.8180; neighbours 2 P at 1.59 Å
O ×4 at 0.0033 0.1300 0.2081; neighbours 2 P at 1.58 Å
O ×4 at 0.1263 0.7613 0.1733; neighbours 1 P at 1.54 Å, 1 Cu at 1.82 Å, 1 Li at 2.37 Å
O ×4 at 0.3471 0.6506 0.4556; neighbours 1 P at 1.47 Å, 1 Cu at 2.43 Å
O ×4 at 0.2421 0.5871 0.1505; neighbours 2 P at 1.58 Å
O ×4 at 0.8735 0.7654 0.3171; neighbours 1 P at 1.53 Å, 1 Cu at 1.83 Å
O ×4 at 0.4012 0.5342 0.8430; neighbours 1 P at 1.52 Å, 1 Cu at 1.82 Å
O ×4 at 0.9985 0.6142 0.9798; neighbours 1 P at 1.45 Å, 1 Li at 1.88 Å
O ×4 at 0.9099 0.6457 0.5954; neighbours 1 P at 1.45 Å, 1 Li at 1.96 Å
O ×4 at 0.6885 0.3737 0.4921; neighbours 1 P at 1.46 Å, 1 Li at 2.00 Å, 1 Cu at 2.47 Å
O ×4 at 0.7586 0.5875 0.3211; neighbours 2 P at 1.57–1.59 Å
O ×4 at 0.6150 0.5440 0.6334; neighbours 1 P at 1.52 Å, 1 Cu at 1.83 Å
Volume 218.3 Å³ per formula unit, formation energy -2.142 eV/atom

---

Li4Cu3Mn2Fe3O16
Space group P1 (No. 1), 28 atoms in the conventional cell
Cell: a = 5.681 Å, b = 5.740 Å, c = 9.192 Å, α = 90.95 °, β = 91.56 °, γ = 119.22 °
Li ×1 at 0.3431 0.6852 0.1016; neighbours 4 O at 1.90–1.93 Å
Li ×1 at 0.0040 0.0048 0.0070; neighbours 4 O at 1.77–1.93 Å
Li ×1 at 0.9900 0.9838 0.5069; neighbours 4 O at 1.75–1.93 Å
Li ×1 at 0.6738 0.3315 0.6038; neighbours 4 O at 1.88–1.95 Å
Mn ×1 at 0.3197 0.6506 0.5159; neighbours 6 O at 1.88–2.01 Å
Mn ×1 at 0.6659 0.3414 0.0120; neighbours 6 O at 1.84–1.96 Å
Fe ×1 at 0.6600 0.8305 0.7860; neighbours 6 O at 1.83–1.93 Å
Fe ×1 at 0.8287 0.1702 0.2868; neighbours 6 O at 1.86–2.11 Å
Fe ×1 at 0.8249 0.6546 0.2855; neighbours 6 O at 1.83–1.92 Å
Cu ×1 at 0.1717 0.3418 0.7890; neighbours 6 O at 1.92–2.07 Å
Cu ×1 at 0.1727 0.8336 0.7883; neighbours 6 O at 1.90–2.07 Å
Cu ×1 at 0.3349 0.1670 0.2908; neighbours 6 O at 1.90–2.21 Å
O ×1 at 0.1476 0.3203 0.4098; neighbours 1 Mn at 1.89 Å, 1 Fe at 1.91 Å, 1 Li at 1.93 Å, 1 Cu at 2.01 Å
O ×1 at 0.0458 0.5207 0.6514; neighbours 1 Li at 1.88 Å, 1 Mn at 1.88 Å, 2 Cu at 1.97–1.99 Å
O ×1 at 0.3567 0.6818 0.8925; neighbours 1 Fe at 1.83 Å, 2 Cu at 1.91–1.92 Å, 1 Li at 1.93 Å
O ×1 at 0.9842 0.9923 0.6968; neighbours 1 Li at 1.75 Å, 1 Fe at 1.83 Å, 2 Cu at 1.90–1.92 Å
O ×1 at 0.9860 0.9873 0.1983; neighbours 1 Li at 1.77 Å, 2 Fe at 1.87 Å, 1 Cu at 1.90 Å
O ×1 at 0.1410 0.7976 0.4074; neighbours 1 Mn at 1.88 Å, 1 Fe at 1.89 Å, 1 Li at 1.90 Å, 1 Cu at 2.17 Å
O ×1 at 0.4957 0.5303 0.6563; neighbours 1 Fe at 1.89 Å, 1 Li at 1.92 Å, 1 Mn at 1.94 Å, 1 Cu at 2.07 Å
O ×1 at 0.4939 0.9564 0.6522; neighbours 1 Fe at 1.89 Å, 1 Li at 1.95 Å, 1 Mn at 1.95 Å, 1 Cu at 2.07 Å
O ×1 at 0.3362 0.1737 0.9115; neighbours 1 Mn at 1.84 Å, 1 Li at 1.90 Å, 2 Cu at 1.98–2.01 Å
O ×1 at 0.6502 0.8079 0.3968; neighbours 2 Fe at 1.92–2.11 Å, 1 Li at 1.93 Å, 1 Mn at 2.01 Å
O ×1 at 0.5391 0.0572 0.1502; neighbours 1 Fe at 1.88 Å, 1 Li at 1.90 Å, 1 Mn at 1.94 Å, 1 Cu at 2.05 Å
O ×1 at 0.5466 0.5109 0.1490; neighbours 1 Fe at 1.83 Å, 1 Mn at 1.91 Å, 1 Li at 1.91 Å, 1 Cu at 2.21 Å
O ×1 at 0.6774 0.3409 0.3916; neighbours 2 Fe at 1.86–1.88 Å, 1 Cu at 1.90 Å, 1 Li at 1.95 Å
O ×1 at 0.8201 0.1606 0.9012; neighbours 1 Li at 1.93 Å, 1 Fe at 1.93 Å, 1 Mn at 1.95 Å, 1 Cu at 2.06 Å
O ×1 at 0.9699 0.4996 0.1534; neighbours 2 Fe at 1.92–2.09 Å, 1 Li at 1.93 Å, 1 Mn at 1.95 Å
O ×1 at 0.8203 0.6669 0.9001; neighbours 1 Fe at 1.90 Å, 1 Li at 1.93 Å, 1 Mn at 1.96 Å, 1 Cu at 2.06 Å
Volume 261.3 Å³ per formula unit, formation energy -1.453 eV/atom

---

TbBS3
Space group Pna2_1 (No. 33), 20 atoms in the conventional cell
Cell: a = 7.169 Å, b = 6.064 Å, c = 8.650 Å
Tb ×4 at 0.8809 0.9440 0.2843; neighbours 9 S at 2.78–3.56 Å
B ×4 at 0.1419 0.6010 0.9523; neighbours 3 S at 1.80–1.83 Å
S ×4 at 0.8231 0.1678 0.5842; neighbours 1 B at 1.82 Å, 3 Tb at 2.82–2.96 Å
S ×4 at 0.7941 0.1369 0.9813; neighbours 1 B at 1.83 Å, 3 Tb at 2.82–2.94 Å
S ×4 at 0.0095 0.3772 0.2871; neighbours 1 B at 1.80 Å, 3 Tb at 2.78–3.56 Å
Volume 94.0 Å³ per formula unit, formation energy -1.452 eV/atom

---

Ag2PdP2O7
Space group C2/c (No. 15), 48 atoms in the conventional cell
Cell: a = 15.641 Å, b = 5.701 Å, c = 8.060 Å, β = 115.92 °
Ag ×8 at 0.2335 0.8723 0.7924; neighbours 6 O at 2.31–2.69 Å
P ×8 at 0.1007 0.3492 0.8414; neighbours 4 O at 1.49–1.61 Å
Pd ×4 at 0.0000 0.0000 0.0000; neighbours 4 O at 1.99 Å
O ×8 at 0.3210 0.0264 0.5979; neighbours 1 P at 1.49 Å, 3 Ag at 2.31–2.64 Å
O ×4 at 0.5000 0.9817 0.7500; neighbours 2 P at 1.61 Å
O ×8 at 0.3954 0.6890 0.8083; neighbours 1 P at 1.54 Å, 1 Pd at 2.00 Å, 2 Ag at 2.56–2.69 Å
O ×8 at 0.1024 0.7874 0.5065; neighbours 1 P at 1.53 Å, 1 Pd at 1.99 Å, 1 Ag at 2.37 Å
Volume 161.6 Å³ per formula unit, formation energy -1.640 eV/atom


# Crystal structures (±0.03 eV per atom)

ZnWSi2O6
Space group C2/c (No. 15), 40 atoms in the conventional cell
Cell: a = 10.248 Å, b = 8.480 Å, c = 4.852 Å, β = 101.26 °
Zn ×4 at 0.5000 0.2457 0.2500
Si ×8 at 0.6834 0.0888 0.8103
W ×4 at 0.5000 0.4339 0.7500
O ×8 at 0.6277 0.0639 0.1053
O ×8 at 0.6202 0.2426 0.6490
O ×8 at 0.8425 0.9240 0.3849
Volume 103.4 Å³ per formula unit, formation energy -22.67 eV per formula unit

Sn3WP6O24
Space group R3 (No. 146), 102 atoms in the conventional cell
Cell: a = 8.448 Å, c = 22.248 Å
Sn ×3 at 0.3333 0.6667 0.8080
Sn ×3 at 0.6667 0.3333 0.6893
Sn ×3 at 0.6667 0.3333 0.9799
P ×9 at 0.7130 0.7129 0.7487
P ×9 at 0.0536 0.6701 0.9175
W ×3 at 0.0000 0.0000 0.8576
O ×9 at 0.5554 0.8116 0.9691
O ×9 at 0.5115 0.6391 0.7571
O ×9 at 0.7553 0.5598 0.7399
O ×9 at 0.8184 0.8162 0.8076
O ×9 at 0.1371 0.6632 0.8587
O ×9 at 0.9932 0.8169 0.9070
O ×9 at 0.8854 0.4873 0.9287
O ×9 at 0.0722 0.2203 0.6984
Volume 458.4 Å³ per formula unit, formation energy -79.19 eV per formula unit
Same arrangement of atoms: CrSb3P6O24, VSb3P6O24, Co3WP6O24, MgCr3S6O24

Ca4Mn3CrO10
Space group P1 (No. 1), 36 atoms in the conventional cell
Cell: a = 7.490 Å, b = 7.519 Å, c = 7.645 Å, α = 89.87 °, β = 87.45 °, γ = 89.61 °
Ca ×1 at 0.7570 0.2457 0.7444
Ca ×1 at 0.2723 0.2277 0.7268
Ca ×1 at 0.7458 0.2501 0.2688
Ca ×1 at 0.2760 0.2488 0.2565
Ca ×1 at 0.7448 0.7584 0.7560
Ca ×1 at 0.2560 0.7181 0.7210
Ca ×1 at 0.7186 0.7460 0.2538
Ca ×1 at 0.2517 0.7234 0.2480
Mn ×1 at 0.4816 0.9904 0.9991
Mn ×1 at 0.0028 0.9925 0.5026
Mn ×1 at 0.5049 0.9894 0.4921
Mn ×1 at 0.4938 0.4929 0.9882
Mn ×1 at 0.9923 0.4935 0.4989
Mn ×1 at 0.5005 0.4886 0.4957
Cr ×1 at 0.0014 0.9995 0.9964
Cr ×1 at 0.9795 0.5017 0.0066
O ×1 at 0.2152 0.9918 0.0946
O ×1 at 0.7558 0.9390 0.4986
O ×1 at 0.2531 0.0383 0.4772
O ×1 at 0.9257 0.7606 0.0156
O ×1 at 0.2262 0.5189 0.9988
O ×1 at 0.2463 0.4468 0.5106
O ×1 at 0.9326 0.2461 0.0203
O ×1 at 0.4951 0.2438 0.9499
O ×1 at 0.9491 0.2425 0.4840
O ×1 at 0.5497 0.2450 0.5271
O ×1 at 0.5297 0.7393 0.0247
O ×1 at 0.0472 0.7441 0.4942
O ×1 at 0.4691 0.7350 0.4594
O ×1 at 0.9880 0.0089 0.7639
O ×1 at 0.4592 0.9547 0.7596
O ×1 at 0.5568 0.0240 0.2241
O ×1 at 0.9349 0.5025 0.7516
O ×1 at 0.5345 0.5304 0.7405
O ×1 at 0.9311 0.5114 0.2612
O ×1 at 0.5215 0.4602 0.2390
Volume 215.1 Å³ per formula unit, formation energy -46.24 eV per formula unit

LiCl2O4
Space group P4_2mc (No. 105), 14 atoms in the conventional cell
Cell: a = 5.337 Å, c = 11.499 Å
Li ×2 at 0.5000 0.0000 0.4848
Cl ×2 at 0.0000 0.5000 0.7738
Cl ×2 at 0.5000 0.0000 0.7239
O ×4 at 0.0000 0.2667 0.8583
O ×4 at 0.7269 0.0000 0.6510
Volume 163.8 Å³ per formula unit, formation energy -1.11 eV per formula unit

MgAl2O4
Space group Cm (No. 8), 196 atoms in the conventional cell
Cell: a = 9.869 Å, b = 5.690 Å, c = 32.746 Å, β = 95.82 °
Mg: neighbours 4 to 6 O at 1.91–2.09 Å
Al: neighbours 4 to 6 O at 1.79–2.05 Å
O: neighbours 2 to 4 Al at 1.79–2.05 Å, 0 to 2 Mg at 1.91–2.09 Å
Volume 65.3 Å³ per formula unit, formation energy -23.93 eV per formula unit

Li3CuP2O8
Space group P1 (No. 1), 28 atoms in the conventional cell
Cell: a = 4.983 Å, b = 6.635 Å, c = 10.012 Å, α = 90.17 °, β = 90.20 °, γ = 90.68 °
Li ×1 at 0.6618 0.7507 0.9915
Li ×1 at 0.6895 0.7434 0.5087
Li ×1 at 0.3175 0.7490 0.7599
Li ×1 at 0.3264 0.7599 0.2397
Li ×1 at 0.3269 0.2520 0.2462
Li ×1 at 0.6982 0.2484 0.5039
Cu ×1 at 0.6997 0.2494 0.9856
Cu ×1 at 0.2829 0.2507 0.7441
P ×1 at 0.1814 0.9950 0.5065
P ×1 at 0.1819 0.9941 0.0070
P ×1 at 0.8441 0.5011 0.2621
P ×1 at 0.7928 0.5057 0.7523
O ×1 at 0.8890 0.9950 0.4743
O ×1 at 0.2430 0.9931 0.6561
O ×1 at 0.3404 0.8277 0.4335
O ×1 at 0.2958 0.8067 0.9447
O ×1 at 0.6796 0.6951 0.6938
O ×1 at 0.6891 0.6711 0.1853
O ×1 at 0.7291 0.5019 0.9042
O ×1 at 0.1382 0.5043 0.2334
O ×1 at 0.7697 0.4956 0.4072
O ×1 at 0.1014 0.4986 0.7318
O ×1 at 0.6886 0.3355 0.1799
O ×1 at 0.6650 0.3137 0.6901
O ×1 at 0.3426 0.1663 0.4366
O ×1 at 0.3034 0.1863 0.9359
O ×1 at 0.8719 0.9987 0.9853
O ×1 at 0.2515 0.0102 0.1542
Volume 165.5 Å³ per formula unit, formation energy -30.25 eV per formula unit